Lowest-energy products of mixtures of solids, 0 K (computed, from a machine-learned potential)

Rh2S3 + CdS: no products of lower energy found

3 PaCl5 + 5 La → 3 Pa + 5 LaCl3
Formation energies (eV): PaCl5 -12.32; La 0.00; Pa 0.00; LaCl3 -11.15.
ΔE = 3×(0.00) + 5×(-11.15) − 3×(-12.32) − 5×(0.00) = -18.79 ± 0.5 eV

MgCl2 + BeCl2: no products of lower energy found


RhSbE, E = S, Se and Te, space group P2_13 (No. 198) (±0.03 eV/atom)

- RhSbS: a 6.009 Å, volume per formula unit 54.2 Å³, formation energy from the elements −0.693 eV/atom
- RhSbSe: a 6.155 Å, volume per formula unit 58.3 Å³, formation energy from the elements −0.672 eV/atom
- RhSbTe: a 6.377 Å, volume per formula unit 64.8 Å³, formation energy from the elements −0.598 eV/atom


GRh2Sb, G = Pm, Dy, Ho, Tm and Lu, space group Fm-3m (No. 225) (±0.05 eV/atom)

PmRh2Sb: a 6.651 Å; G–Rh distance 2.88 Å; formation energy from the elements -0.711 eV/atom. DyRh2Sb: a 6.565 Å; G–Rh distance 2.84 Å; formation energy from the elements -0.786 eV/atom. HoRh2Sb: a 6.548 Å; G–Rh distance 2.84 Å; formation energy from the elements -0.805 eV/atom. TmRh2Sb: a 6.522 Å; G–Rh distance 2.82 Å; formation energy from the elements -0.812 eV/atom. LuRh2Sb: a 6.493 Å; G–Rh distance 2.81 Å; formation energy from the elements -0.816 eV/atom.


XRhSb, X = La, Ce, Sm, Tb, Dy, Ho, Er and Tm, space group Pnma (No. 62) (±5 kJ/mol per atom)

| compound | a (Å) | b (Å) | c (Å) | volume per formula unit (Å³) | X–Rh distance (Å) | energy of formation (kJ/mol) |
| --- | --- | --- | --- | --- | --- | --- |
| LaRhSb | 7.511 | 4.651 | 7.837 | 68.4 | 3.12 | -318 |
| CeRhSb | 7.354 | 4.609 | 7.805 | 66.1 | 3.05 | -333 |
| SmRhSb | 7.212 | 4.566 | 7.761 | 63.9 | 3.05 | -326 |
| TbRhSb | 7.097 | 4.529 | 7.744 | 62.2 | 3.03 | -326 |
| DyRhSb | 7.059 | 4.519 | 7.735 | 61.7 | 3.03 | -326 |
| HoRhSb | 7.026 | 4.512 | 7.726 | 61.2 | 3.02 | -326 |
| ErRhSb | 6.996 | 4.501 | 7.717 | 60.8 | 3.01 | -325 |
| TmRhSb | 6.973 | 4.497 | 7.709 | 60.4 | 3.01 | -320 |